# Isostructural LGa, L = Sc, Y and La, Cmcm (No. 63) (computed, ±5 kJ/mol per atom)

compound	a (Å)	b (Å)	c (Å)	formation energy from the elements (kJ/mol)
ScGa	4.024	10.161	3.879	-125
YGa	4.298	10.820	4.062	-144
LaGa	4.514	11.548	4.214	-128

---

# Isostructural TGdZn2, T = Sm, Dy, Er and Yb, Fm-3m (No. 225) (±0.05 eV per atom)

compound  a (Å)  volume per formula unit (Å³)  T–Zn distance (Å)  formation energy (eV per formula unit)
SmGdZn2   7.180  92.5                          3.11               -1.40
DyGdZn2   7.120  90.3                          3.08               -1.42
ErGdZn2   7.093  89.2                          3.07               -1.40
YbGdZn2   7.179  92.5                          3.11               -1.14

---

# Isostructural THg, T = La, Eu, Er, Yb and Lu, Pm-3m (No. 221)

LaHg: a 3.855 Å; volume per formula unit 57.3 Å³; T–Hg distance 3.34 Å; formation energy from the elements -1.22 eV per formula unit. EuHg: a 3.865 Å; volume per formula unit 57.7 Å³; T–Hg distance 3.35 Å; formation energy from the elements -1.29 eV per formula unit. ErHg: a 3.628 Å; volume per formula unit 47.8 Å³; T–Hg distance 3.14 Å; formation energy from the elements -1.29 eV per formula unit. YbHg: a 3.705 Å; volume per formula unit 50.8 Å³; T–Hg distance 3.21 Å; formation energy from the elements -1.29 eV per formula unit. LuHg: a 3.590 Å; volume per formula unit 46.3 Å³; T–Hg distance 3.11 Å; formation energy from the elements -1.25 eV per formula unit.

---

# Isostructural EHoHg2, E = Sm, Dy, Yb and Lu, Fm-3m (No. 225) (±0.05 eV/atom)

SmHoHg2: a 7.372 Å; volume per formula unit 100.2 Å³; formation energy -0.650 eV/atom. DyHoHg2: a 7.296 Å; volume per formula unit 97.1 Å³; formation energy -0.657 eV/atom. YbHoHg2: a 7.332 Å; volume per formula unit 98.5 Å³; formation energy -0.649 eV/atom. LuHoHg2: a 7.237 Å; volume per formula unit 94.8 Å³; formation energy -0.636 eV/atom.